Crystal structures of SrLaFeTiO6 (calculated, ±7 meV/atom)

a) F-43m, 118.5 Å³ per formula unit, relative energy 0 meV/atom; a = 7.797 Å
   Sr (0.750, 0.250, 0.750): 12 O at 2.76 Å
   La (0.250, 0.750, 0.250): 12 O at 2.76 Å
   Ti (0.000, 0.500, 0.000): 6 O at 1.93 Å
   Fe (0.000, 0.500, 0.500): 6 O at 1.97 Å
   O (0.000, 0.500, 0.753): 1 Ti at 1.93 Å, 1 Fe at 1.97 Å, 2 Sr at 2.76 Å, 2 La at 2.76 Å

b) Fmm2, 163.1 Å³ per formula unit, relative energy 286 meV/atom; a = 6.088 Å, b = 6.105 Å, c = 17.552 Å
   Sr (0.500, 0.000, 0.690): 6 O at 2.43–2.79 Å
   La (0.500, 0.500, 0.807): 6 O at 2.35–2.78 Å
   Ti (0.500, 0.000, 0.998): 4 O at 1.82 Å
   Fe (0.500, 0.000, 0.500): 4 O at 1.86 Å
   O (0.250, 0.250, 0.755): 2 La at 2.35 Å, 2 Sr at 2.43 Å
   O (0.249, 0.500, 0.940): 1 Ti at 1.83 Å, 1 Fe at 1.87 Å, 1 La at 2.78 Å
   O (0.500, 0.256, 0.558): 1 Ti at 1.82 Å, 1 Fe at 1.86 Å, 1 Sr at 2.79 Å

---

Crystal structures of SrLaFeVO6

1) Cc, 116.7 Å³ per formula unit, energy above the lowest 0 meV/atom; a = 9.508 Å, b = 5.450 Å, c = 9.547 Å, β = 109.4 °
   Sr: 12 O at 2.48–3.03 Å
   La: 12 O at 2.41–3.10 Å
   V: 6 O at 1.85–1.98 Å
   Fe: 6 O at 1.95–2.05 Å
   O: 1 V at 1.85–1.98 Å, 1 Fe at 1.95–2.05 Å, 2 La at 2.41–3.10 Å, 2 Sr at 2.48–3.03 Å
2) P1, 116.7 Å³ per formula unit, energy above the lowest 0 meV/atom; a = 5.457 Å, b = 5.489 Å, c = 9.457 Å, α = 73.9 °, β = 73.3 °, γ = 60.7 °
   Sr: 12 O at 2.49–3.04 Å
   La: 12 O at 2.43–3.10 Å
   V: 6 O at 1.83–1.97 Å
   Fe: 6 O at 1.95–2.06 Å
   O: 1 Fe at 1.95–2.06 Å, 1 V at 1.83–1.97 Å, 2 La at 2.43–3.10 Å, 2 Sr at 2.49–3.04 Å
3) P1, 116.7 Å³ per formula unit, energy above the lowest 1 meV/atom; a = 5.464 Å, b = 5.481 Å, c = 9.477 Å, α = 89.8 °, β = 73.8 °, γ = 60.2 °
   Sr: 12 O at 2.49–3.09 Å
   La: 12 O at 2.43–3.11 Å
   V: 6 O at 1.84–1.97 Å
   Fe: 6 O at 1.95–2.06 Å
   O: 1 V at 1.84–1.97 Å, 1 Fe at 1.95–2.06 Å, 2 La at 2.43–3.11 Å, 2 Sr at 2.49–3.09 Å
4) Pc, 116.7 Å³ per formula unit, energy above the lowest 1 meV/atom; a = 5.542 Å, b = 5.518 Å, c = 9.418 Å, β = 125.9 °
   Sr: 12 O at 2.51–3.03 Å
   La: 12 O at 2.46–3.08 Å
   V: 6 O at 1.84–1.97 Å
   Fe: 6 O at 1.98–2.02 Å
   O: 1 V at 1.84–1.97 Å, 1 Fe at 1.98–2.02 Å, 2 La at 2.46–3.08 Å, 2 Sr at 2.51–3.03 Å

---

Crystal structures of SrLaI5 (±1.1 kcal/mol)

1) P2_1/m, 291.8 Å³ per formula unit, relative energy 0.4 kcal/mol
   Sr: 8 I at 3.25–4.18 Å
   La: 7 I at 3.16–3.38 Å
   I: 1 La at 3.19 Å, 2 Sr at 3.48 Å
   I: 3 Sr at 3.25–3.30 Å
   I: 3 La at 3.25–3.38 Å
   I: 1 La at 3.18 Å, 2 Sr at 3.41 Å
   I: 2 La at 3.16 Å, 1 Sr at 4.18 Å
2) P2_1/m, 281.9 Å³ per formula unit, relative energy 0.0 kcal/mol
   Sr: 7 I at 3.23–3.61 Å
   La: 8 I at 3.26–3.40 Å
   I: 2 La at 3.26 Å, 1 Sr at 3.45 Å
   I: 3 La at 3.26–3.37 Å
   I: 3 Sr at 3.23–3.31 Å
   I: 2 La at 3.32 Å, 1 Sr at 3.61 Å
   I: 2 Sr at 3.25 Å, 1 La at 3.40 Å
3) Cc, 267.4 Å³ per formula unit, relative energy 2.7 kcal/mol
   Sr: 9 I at 3.37–4.23 Å
   La: 8 I at 3.22–3.47 Å
   I: 2 La at 3.24–3.30 Å, 1 Sr at 3.52 Å
   I: 1 La at 3.28 Å, 3 Sr at 3.44–3.64 Å
   I: 2 La at 3.28–3.47 Å, 1 Sr at 3.38 Å
   I: 1 La at 3.22 Å, 3 Sr at 3.37–4.23 Å
   I: 2 La at 3.22 Å, 1 Sr at 3.62 Å